Crystal structures (calculated, ±0.04 eV per atom)

NpTe2
Space group P4/nmm (No. 129), 6 atoms in the conventional cell, origin choice 2
Cell: a = 4.431 Å, c = 8.865 Å
Np ×2 at 0.2500 0.2500 0.7302
Te ×2 at 0.2500 0.2500 0.3669
Te ×2 at 0.2500 0.7500 0.0000
Volume 87.0 Å³ per formula unit, formation energy -3.43 eV per formula unit

---

Co2TcO4
Space group Imm2 (No. 44), 28 atoms in the conventional cell
Cell: a = 5.680 Å, b = 6.006 Å, c = 8.819 Å
Co ×2 at 0.0000 0.5000 0.0190
Co ×2 at 0.0000 0.0000 0.2518
Co ×4 at 0.5000 0.2429 0.1198
Tc ×4 at 0.7220 0.5000 0.3750
O ×4 at 0.0000 0.7219 0.3764
O ×4 at 0.2516 0.0000 0.1005
O ×4 at 0.2700 0.5000 0.1490
O ×4 at 0.5000 0.7578 0.3689
Volume 75.2 Å³ per formula unit, formation energy -9.60 eV per formula unit

* * *

Crystal structure (±0.05 eV per atom)

### ScGe2
Space group Cmcm (No. 63), 12 atoms in the conventional cell
Cell: a = 3.875 Å, b = 14.759 Å, c = 3.779 Å
Sc ×4 at 0.5000 0.1013 0.2500; neighbours 10 Ge at 2.78–3.05 Å, 6 Sc at 3.54–3.88 Å
Ge ×4 at 0.5000 0.4414 0.2500; neighbours 2 Ge at 2.56 Å, 6 Sc at 2.78–3.05 Å
Ge ×4 at 0.0000 0.2489 0.2500; neighbours 4 Ge at 2.71 Å, 4 Sc at 2.91 Å
Volume 54.0 Å³ per formula unit, formation energy -1.75 eV per formula unit